Relaxed crystal structures (calculated, machine-learned potential, ±0.03 eV per atom)

Ca2Fe7O11
Space group C2/m (No. 12), 40 atoms in the conventional cell
Cell: a = 10.012 Å, b = 3.006 Å, c = 14.098 Å, β = 100.77 °
Ca ×4 at 0.4186 0.0000 0.2757; neighbours 8 O at 2.29–2.88 Å
Fe ×4 at 0.3649 0.0000 0.8533; neighbours 6 O at 1.91–2.25 Å
Fe ×4 at 0.1233 0.0000 0.9518; neighbours 6 O at 1.97–2.18 Å
Fe ×2 at 0.0000 0.0000 0.5000; neighbours 6 O at 1.96–2.21 Å
Fe ×4 at 0.2066 0.5000 0.4003; neighbours 6 O at 1.92–2.21 Å
O ×4 at 0.1609 0.5000 0.5478; neighbours 5 Fe at 2.05–2.21 Å, 1 Ca at 2.75 Å
O ×4 at 0.4350 0.5000 0.6227; neighbours 3 Fe at 1.96–2.05 Å, 2 Ca at 2.38 Å
O ×4 at 0.2541 0.0000 0.7277; neighbours 2 Fe at 1.91 Å, 2 Ca at 2.29 Å
O ×4 at 0.4923 0.5000 0.8288; neighbours 3 Fe at 1.97–2.04 Å, 2 Ca at 2.39 Å
O ×4 at 0.2594 0.5000 0.9105; neighbours 5 Fe at 2.07–2.18 Å, 1 Ca at 2.88 Å
O ×2 at 0.0000 0.5000 0.0000; neighbours 6 Fe at 2.13–2.25 Å
Volume 208.4 Å³ per formula unit, formation energy -39.39 eV per formula unit

---

Ca2Fe22O33
Space group C2 (No. 5), 114 atoms in the conventional cell
Cell: a = 10.208 Å, b = 5.901 Å, c = 20.830 Å, β = 99.33 °
Ca ×4 at 0.4510 0.5007 0.8550; neighbours 7 O at 2.30–2.98 Å
Fe ×4 at 0.7499 0.2501 0.5000; neighbours 6 O at 2.04–2.06 Å
Fe ×4 at 0.1676 0.2595 0.7379; neighbours 6 O at 1.92–2.11 Å
Fe ×4 at 0.7055 0.5001 0.6172; neighbours 6 O at 2.02 Å
Fe ×4 at 0.0858 0.4879 0.2619; neighbours 6 O at 1.92–2.11 Å
Fe ×2 at 0.0000 0.0004 0.5000; neighbours 6 O at 2.05–2.06 Å
Fe ×4 at 0.6173 0.5003 0.3511; neighbours 4 O at 1.90 Å
Fe ×4 at 0.0293 0.5003 0.5882; neighbours 4 O at 1.88 Å
Fe ×4 at 0.1688 0.8297 1.0000; neighbours 5 O at 1.92–2.01 Å
Fe ×4 at 0.8819 0.4999 0.1421; neighbours 6 O at 2.00–2.08 Å
Fe ×2 at 0.0000 0.3304 0.0000; neighbours 5 O at 2.04–2.05 Å
Fe ×4 at 0.2049 0.5005 0.1137; neighbours 5 O at 1.91–2.15 Å
Fe ×4 at 0.1552 0.7537 0.7381; neighbours 6 O at 1.92–2.11 Å
O ×4 at 0.3520 0.5002 0.5566; neighbours 4 Fe at 1.90–2.06 Å
O ×4 at 0.8241 0.5052 0.9911; neighbours 4 Fe at 1.92–2.15 Å
O ×4 at 0.7535 0.5150 0.2102; neighbours 3 Fe at 1.92–2.08 Å, 1 Ca at 2.30 Å
O ×4 at 0.8934 0.7627 0.4419; neighbours 4 Fe at 1.89–2.05 Å
O ×4 at 0.9715 0.3839 0.9021; neighbours 3 Fe at 1.91–2.04 Å, 1 Ca at 2.46 Å
O ×4 at 0.8932 0.2378 0.4419; neighbours 4 Fe at 1.89–2.05 Å
O ×4 at 0.0282 0.2668 0.7895; neighbours 3 Fe at 1.92–2.08 Å, 1 Ca at 2.30 Å
O ×4 at 0.1557 0.8001 0.9031; neighbours 3 Fe at 1.92–2.01 Å, 1 Ca at 2.47 Å
O ×4 at 0.8027 0.2646 0.6781; neighbours 4 Fe at 1.91–2.11 Å
O ×4 at 0.8053 0.7334 0.6781; neighbours 4 Fe at 1.91–2.11 Å
O ×4 at 0.9865 0.7186 0.2101; neighbours 3 Fe at 1.92–2.08 Å, 1 Ca at 2.30 Å
O ×4 at 0.4305 0.5027 0.3219; neighbours 4 Fe at 1.91–2.11 Å
O ×2 at 0.0000 0.9829 0.0000; neighbours 3 Fe at 1.95–2.05 Å, 2 Ca at 2.98 Å
O ×4 at 0.2735 0.3185 0.9030; neighbours 3 Fe at 1.93–2.02 Å, 1 Ca at 2.45 Å
O ×4 at 0.7624 0.5005 0.7896; neighbours 4 Fe at 1.99–2.02 Å
O ×4 at 0.8443 0.5000 0.5580; neighbours 4 Fe at 1.89–2.05 Å
O ×4 at 0.0596 0.5005 0.6795; neighbours 4 Fe at 1.88–2.07 Å
Volume 619.0 Å³ per formula unit, formation energy -102.56 eV per formula unit

---

Ca2Fe2O5
Space group P1 (No. 1), 18 atoms in the conventional cell
Cell: a = 6.178 Å, b = 6.363 Å, c = 6.378 Å, α = 98.06 °, β = 97.15 °, γ = 111.58 °
Ca ×1 at 0.0222 0.1023 0.2346; neighbours 7 O at 2.28–2.73 Å
Ca ×1 at 0.3516 0.4609 0.6531; neighbours 7 O at 2.24–2.99 Å
Ca ×1 at 0.5705 0.4692 0.1614; neighbours 7 O at 2.25–2.72 Å
Ca ×1 at 0.9684 0.8656 0.6921; neighbours 6 O at 2.34–2.55 Å
Fe ×1 at 0.3934 0.8585 0.3858; neighbours 5 O at 1.89–2.08 Å
Fe ×1 at 0.4821 0.9568 0.9535; neighbours 5 O at 1.89–2.06 Å
Fe ×1 at 0.7324 0.2485 0.6833; neighbours 5 O at 1.82–2.15 Å
Fe ×1 at 0.0343 0.5452 0.0713; neighbours 5 O at 1.84–2.23 Å
O ×1 at 0.9760 0.2026 0.5782; neighbours 1 Fe at 1.82 Å, 3 Ca at 2.24–2.35 Å
O ×1 at 0.2621 0.5054 0.2930; neighbours 2 Fe at 1.98–2.05 Å, 3 Ca at 2.25–2.39 Å
O ×1 at 0.6058 0.8646 0.1956; neighbours 2 Fe at 1.89 Å, 2 Ca at 2.42 Å
O ×1 at 0.4679 0.1942 0.4504; neighbours 2 Fe at 1.96–1.98 Å, 3 Ca at 2.36–2.73 Å
O ×1 at 0.2104 0.6682 0.8730; neighbours 2 Fe at 1.84–1.93 Å, 2 Ca at 2.26–2.55 Å
O ×1 at 0.8024 0.2330 0.0075; neighbours 3 Fe at 1.92–2.08 Å, 2 Ca at 2.31–2.61 Å
O ×1 at 0.5609 0.8840 0.6676; neighbours 3 Fe at 1.91–2.15 Å, 2 Ca at 2.50–2.55 Å
O ×1 at 0.2913 0.1299 0.9528; neighbours 1 Fe at 1.89 Å, 4 Ca at 2.30–2.99 Å
O ×1 at 0.7394 0.5467 0.8318; neighbours 2 Fe at 1.98–2.23 Å, 3 Ca at 2.35–2.49 Å
O ×1 at 0.0289 0.7645 0.3150; neighbours 2 Fe at 1.95–2.08 Å, 3 Ca at 2.29–2.72 Å
Volume 113.3 Å³ per formula unit, formation energy -21.00 eV per formula unit

---

CaFeO3
Space group Pm-3m (No. 221), 5 atoms in the conventional cell
Cell: a = 3.754 Å
Ca ×1 at 0.5000 0.5000 0.5000; neighbours 12 O at 2.65 Å
Fe ×1 at 0.0000 0.0000 0.0000; neighbours 6 O at 1.88 Å
O ×3 at 0.5000 0.0000 0.0000; neighbours 2 Fe at 1.88 Å, 4 Ca at 2.65 Å
Volume 52.9 Å³ per formula unit, formation energy -10.98 eV per formula unit